Crystal structures (computed, ±0.03 eV/atom)

### Ni2P2O9
Space group Pnma (No. 62), 52 atoms in the conventional cell
Cell: a = 13.445 Å, b = 5.926 Å, c = 7.346 Å
Ni ×4 at 0.6239 0.7500 0.3482; neighbours 6 O at 1.80–1.92 Å
Ni ×4 at 0.5000 0.0000 0.0000; neighbours 6 O at 1.84–1.91 Å
P ×4 at 0.5626 0.2500 0.3533; neighbours 4 O at 1.48–1.63 Å
P ×4 at 0.8069 0.7500 0.4190; neighbours 4 O at 1.53–1.57 Å
O ×8 at 0.1327 0.4660 0.5574; neighbours 1 P at 1.53 Å, 1 Ni at 1.84 Å
O ×4 at 0.0008 0.2500 0.3370; neighbours 1 P at 1.63 Å, 2 Ni at 1.91 Å
O ×4 at 0.5270 0.7500 0.1567; neighbours 3 Ni at 1.91 Å
O ×4 at 0.7480 0.7500 0.2348; neighbours 1 P at 1.57 Å, 1 Ni at 1.87 Å
O ×8 at 0.1340 0.0535 0.1589; neighbours 1 P at 1.51 Å, 1 Ni at 1.80 Å
O ×4 at 0.2129 0.7500 0.9569; neighbours 1 P at 1.56 Å, 1 Ni at 1.87 Å
O ×4 at 0.0086 0.7500 0.0065; neighbours 1 P at 1.48 Å, 1 Ni at 1.88 Å
Volume 146.3 Å³ per formula unit, formation energy -1.506 eV/atom

---

### Ni7P8O28
Space group C222_1 (No. 20), 172 atoms in the conventional cell
Cell: a = 8.238 Å, b = 9.601 Å, c = 22.912 Å
Ni ×4 at 0.5730 0.5000 0.0000; neighbours 6 O at 2.00–2.23 Å
Ni ×8 at 0.6899 0.6438 0.1358; neighbours 5 O at 2.02–2.08 Å
Ni ×4 at 0.7967 0.5000 0.5000; neighbours 6 O at 2.01–2.15 Å
Ni ×8 at 0.9300 0.3615 0.6213; neighbours 6 O at 1.81–2.10 Å
Ni ×4 at 0.0000 0.2725 0.2500; neighbours 6 O at 1.95–2.14 Å
P ×8 at 0.6190 0.4431 0.3767; neighbours 4 O at 1.52–1.57 Å
P ×8 at 0.7651 0.5380 0.2676; neighbours 4 O at 1.48–1.60 Å
P ×8 at 0.8856 0.3539 0.1203; neighbours 4 O at 1.48–1.59 Å
P ×8 at 0.8951 0.7049 0.0055; neighbours 4 O at 1.50–1.57 Å
O ×8 at 0.5316 0.4931 0.9041; neighbours 1 P at 1.52 Å, 2 Ni at 2.06–2.23 Å
O ×8 at 0.6230 0.5059 0.3135; neighbours 2 P at 1.57–1.60 Å
O ×8 at 0.6779 0.6308 0.2242; neighbours 1 P at 1.52 Å, 2 Ni at 2.03–2.09 Å
O ×8 at 0.7219 0.2894 0.1199; neighbours 1 P at 1.48 Å, 1 Ni at 1.91 Å
O ×8 at 0.7366 0.6427 0.0240; neighbours 1 P at 1.50 Å, 1 Ni at 2.00 Å
O ×8 at 0.7758 0.4907 0.4070; neighbours 1 P at 1.54 Å, 2 Ni at 2.01–2.14 Å
O ×8 at 0.8221 0.5945 0.7579; neighbours 1 P at 1.48 Å, 1 Ni at 1.95 Å
O ×8 at 0.8816 0.7843 0.1283; neighbours 1 P at 1.53 Å, 2 Ni at 2.08 Å
O ×8 at 0.8807 0.5130 0.1293; neighbours 1 P at 1.54 Å, 2 Ni at 1.98–2.02 Å
O ×8 at 0.8879 0.8627 0.0034; neighbours 1 P at 1.52 Å, 2 Ni at 2.01 Å
O ×8 at 0.8967 0.6208 0.3009; neighbours 1 P at 1.55 Å, 1 Ni at 1.81 Å
O ×8 at 0.9564 0.3451 0.0557; neighbours 2 P at 1.57–1.59 Å
O ×8 at 0.9579 0.6486 0.4600; neighbours 1 P at 1.54 Å, 2 Ni at 1.88–2.15 Å
O ×8 at 0.9859 0.7168 0.6568; neighbours 1 P at 1.51 Å, 2 Ni at 2.03–2.14 Å
Volume 453.0 Å³ per formula unit, formation energy -2.059 eV/atom

---

### NiP2O7
Space group P2_1/c (No. 14), 40 atoms in the conventional cell
Cell: a = 7.010 Å, b = 7.706 Å, c = 8.693 Å, β = 109.53 °
Ni ×4 at 0.2591 0.9924 0.2482; neighbours 6 O at 1.83–1.87 Å
P ×4 at 0.6655 0.6977 0.9347; neighbours 4 O at 1.51–1.60 Å
P ×4 at 0.9370 0.2572 0.5630; neighbours 4 O at 1.51–1.59 Å
O ×4 at 0.4841 0.3995 0.2041; neighbours 1 P at 1.51 Å, 1 Ni at 1.85 Å
O ×4 at 0.3262 0.3956 0.5826; neighbours 1 P at 1.54 Å, 1 Ni at 1.87 Å
O ×4 at 0.8587 0.3101 0.3856; neighbours 1 P at 1.51 Å, 1 Ni at 1.83 Å
O ×4 at 0.3513 0.3280 0.8962; neighbours 1 P at 1.53 Å, 1 Ni at 1.85 Å
O ×4 at 0.0046 0.4030 0.6890; neighbours 1 P at 1.53 Å, 1 Ni at 1.87 Å
O ×4 at 0.1237 0.1334 0.5778; neighbours 2 P at 1.59 Å
O ×4 at 0.2270 0.6420 0.9137; neighbours 1 P at 1.52 Å, 1 Ni at 1.85 Å
Volume 110.6 Å³ per formula unit, formation energy -1.808 eV/atom

---

### Ni3P4O15
Space group Pna2_1 (No. 33), 88 atoms in the conventional cell
Cell: a = 17.596 Å, b = 10.297 Å, c = 6.085 Å
Ni ×4 at 0.6728 0.5172 0.0115; neighbours 6 O at 1.86–1.91 Å
Ni ×4 at 0.3643 0.9766 0.5039; neighbours 6 O at 1.86–2.10 Å
Ni ×4 at 0.7504 0.2666 0.7369; neighbours 5 O at 1.95–2.02 Å
P ×4 at 0.1792 0.4866 0.5035; neighbours 4 O at 1.49–1.60 Å
P ×4 at 0.4524 0.2602 0.5466; neighbours 4 O at 1.50–1.57 Å
P ×4 at 0.7140 0.5216 0.5102; neighbours 4 O at 1.52–1.58 Å
P ×4 at 0.4188 0.7144 0.3521; neighbours 4 O at 1.50–1.60 Å
O ×4 at 0.9087 0.9015 0.5077; neighbours 1 P at 1.53 Å, 1 Ni at 1.86 Å
O ×4 at 0.2583 0.8774 0.0214; neighbours 1 P at 1.58 Å, 2 Ni at 1.86–1.99 Å
O ×4 at 0.4987 0.6815 0.2384; neighbours 2 P at 1.57–1.60 Å
O ×4 at 0.1414 0.2225 0.6789; neighbours 1 P at 1.50 Å, 1 Ni at 1.95 Å
O ×4 at 0.2236 0.5871 0.0383; neighbours 1 P at 1.58 Å, 2 Ni at 1.93–1.98 Å
O ×4 at 0.6319 0.9898 0.7033; neighbours 1 P at 1.49 Å, 1 Ni at 1.86 Å
O ×4 at 0.2425 0.5977 0.4763; neighbours 1 P at 1.60 Å, 2 Ni at 1.91–2.02 Å
O ×4 at 0.6283 0.0335 0.3096; neighbours 1 P at 1.50 Å, 1 Ni at 1.87 Å
O ×4 at 0.4503 0.1150 0.5454; neighbours 1 P at 1.50 Å, 1 Ni at 2.09 Å
O ×4 at 0.1623 0.9587 0.7088; neighbours 1 P at 1.53 Å, 1 Ni at 1.87 Å
O ×4 at 0.6258 0.6798 0.0772; neighbours 1 P at 1.52 Å, 1 Ni at 1.91 Å
O ×4 at 0.7664 0.6391 0.4727; neighbours 1 P at 1.54 Å, 2 Ni at 1.97–2.10 Å
O ×4 at 0.1633 0.0100 0.3158; neighbours 1 P at 1.52 Å, 1 Ni at 1.88 Å
O ×4 at 0.9907 0.2099 0.3237; neighbours 1 P at 1.55 Å
O ×4 at 0.5662 0.1588 0.9757; neighbours 1 P at 1.53 Å, 1 Ni at 1.86 Å
Volume 275.6 Å³ per formula unit, formation energy -1.727 eV/atom

---

### Ni5P4O16
Space group P-1 (No. 2), 25 atoms in the conventional cell
Cell: a = 4.879 Å, b = 7.860 Å, c = 7.873 Å, α = 110.16 °, β = 92.78 °, γ = 99.87 °
Ni ×1 at 0.0000 0.0000 0.0000; neighbours 6 O at 1.96–2.23 Å
Ni ×2 at 0.6449 0.4160 0.6801; neighbours 5 O at 1.93–2.07 Å
Ni ×2 at 0.0974 0.2440 0.7626; neighbours 6 O at 1.88–2.09 Å
P ×2 at 0.3733 0.7006 0.9692; neighbours 4 O at 1.49–1.56 Å
P ×2 at 0.1496 0.2031 0.4285; neighbours 4 O at 1.48–1.59 Å
O ×2 at 0.9135 0.9772 0.7315; neighbours 1 P at 1.51 Å, 2 Ni at 2.06 Å
O ×2 at 0.2130 0.6672 0.1256; neighbours 1 P at 1.56 Å, 2 Ni at 1.90–2.00 Å
O ×2 at 0.0958 0.7576 0.4504; neighbours 1 P at 1.57 Å, 2 Ni at 1.88–2.07 Å
O ×2 at 0.6532 0.8174 0.4154; neighbours 1 P at 1.59 Å, 2 Ni at 1.89–2.02 Å
O ×2 at 0.2717 0.3646 0.3807; neighbours 1 P at 1.48 Å, 1 Ni at 1.93 Å
O ×2 at 0.3079 0.2247 0.9626; neighbours 1 P at 1.56 Å, 2 Ni at 1.90–2.23 Å
O ×2 at 0.3401 0.5079 0.8194; neighbours 1 P at 1.54 Å, 2 Ni at 1.98–2.09 Å
O ×2 at 0.2536 0.8310 0.9021; neighbours 1 P at 1.49 Å, 1 Ni at 1.96 Å
Volume 277.4 Å³ per formula unit, formation energy -1.905 eV/atom

---

### Ni4P4O15
Space group P-1 (No. 2), 92 atoms in the conventional cell
Cell: a = 8.541 Å, b = 8.568 Å, c = 17.641 Å, α = 97.98 °, β = 99.16 °, γ = 107.76 °
Ni ×2 at 0.2677 0.9172 0.5662; neighbours 6 O at 1.93–2.17 Å
Ni ×2 at 0.0487 0.9405 0.2482; neighbours 6 O at 1.83–2.02 Å
Ni ×1 at 0.5000 0.0000 0.0000; neighbours 6 O at 1.90–2.07 Å
Ni ×2 at 0.1576 0.8423 0.7487; neighbours 6 O at 1.83–2.09 Å
Ni ×2 at 0.8467 0.9641 0.9302; neighbours 6 O at 2.00–2.12 Å
Ni ×2 at 0.0828 0.7360 0.9352; neighbours 6 O at 1.92–2.18 Å
Ni ×2 at 0.9613 0.8478 0.4316; neighbours 6 O at 1.99–2.13 Å
Ni ×2 at 0.4808 0.5189 0.7498; neighbours 4 O at 1.84–1.87 Å
Ni ×1 at 0.0000 0.5000 0.5000; neighbours 6 O at 1.88–2.08 Å
P ×2 at 0.6868 0.9875 0.6006; neighbours 4 O at 1.46–1.63 Å
P ×2 at 0.4302 0.7936 0.8716; neighbours 4 O at 1.51–1.57 Å
P ×2 at 0.7777 0.8784 0.0938; neighbours 4 O at 1.48–1.57 Å
P ×2 at 0.8878 0.7762 0.5967; neighbours 4 O at 1.47–1.58 Å
P ×2 at 0.2095 0.5632 0.6281; neighbours 4 O at 1.49–1.57 Å
P ×2 at 0.7219 0.8397 0.3175; neighbours 4 O at 1.52–1.56 Å
P ×2 at 0.8413 0.7280 0.8175; neighbours 4 O at 1.52–1.56 Å
P ×2 at 0.9878 0.6800 0.0988; neighbours 4 O at 1.46–1.63 Å
O ×2 at 0.0039 0.8921 0.5526; neighbours 1 P at 1.56 Å, 3 Ni at 2.07–2.17 Å
O ×2 at 0.1074 0.0002 0.9490; neighbours 1 P at 1.56 Å, 3 Ni at 2.07–2.18 Å
O ×2 at 0.2797 0.9801 0.6873; neighbours 1 P at 1.56 Å, 2 Ni at 1.90–2.11 Å
O ×2 at 0.5050 0.9530 0.5787; neighbours 1 P at 1.46 Å, 1 Ni at 1.93 Å
O ×2 at 0.2423 0.9446 0.3118; neighbours 1 P at 1.53 Å, 1 Ni at 1.83 Å
O ×2 at 0.3655 0.8693 0.8064; neighbours 1 P at 1.51 Å, 1 Ni at 1.83 Å
O ×2 at 0.6000 0.9262 0.9196; neighbours 1 P at 1.57 Å, 2 Ni at 1.90–2.01 Å
O ×2 at 0.0997 0.7875 0.0520; neighbours 1 P at 1.54 Å, 2 Ni at 2.00 Å
O ×2 at 0.0224 0.7265 0.8139; neighbours 1 P at 1.56 Å, 2 Ni at 1.92–2.10 Å
O ×2 at 0.2112 0.9048 0.4491; neighbours 1 P at 1.54 Å, 2 Ni at 2.00–2.03 Å
O ×2 at 0.2047 0.6657 0.5610; neighbours 1 P at 1.57 Å, 2 Ni at 1.92–2.04 Å
O ×2 at 0.7156 0.8077 0.5819; neighbours 2 P at 1.56–1.63 Å
O ×2 at 0.3329 0.7948 0.9396; neighbours 1 P at 1.56 Å, 2 Ni at 1.93–2.03 Å
O ×2 at 0.8212 0.9001 0.8121; neighbours 1 P at 1.55 Å, 2 Ni at 2.02–2.04 Å
O ×2 at 0.0494 0.7467 0.1867; neighbours 1 P at 1.52 Å, 1 Ni at 1.86 Å
O ×2 at 0.5989 0.8613 0.0687; neighbours 1 P at 1.48 Å, 1 Ni at 2.07 Å
O ×2 at 0.8484 0.9403 0.1839; neighbours 1 P at 1.56 Å, 2 Ni at 1.90–2.09 Å
O ×2 at 0.9571 0.8480 0.6873; neighbours 1 P at 1.58 Å, 2 Ni at 1.89–2.02 Å
O ×2 at 0.1463 0.6239 0.6962; neighbours 1 P at 1.49 Å, 1 Ni at 1.94 Å
O ×2 at 0.7097 0.8316 0.4033; neighbours 1 P at 1.54 Å, 2 Ni at 2.09 Å
O ×2 at 0.3827 0.5470 0.6534; neighbours 1 P at 1.53 Å, 1 Ni at 1.85 Å
O ×2 at 0.4449 0.6246 0.8422; neighbours 1 P at 1.52 Å, 1 Ni at 1.87 Å
O ×2 at 0.0431 0.4997 0.9235; neighbours 1 P at 1.46 Å, 1 Ni at 1.92 Å
O ×2 at 0.8317 0.7148 0.9031; neighbours 1 P at 1.54 Å, 2 Ni at 2.07 Å
O ×2 at 0.8952 0.8206 0.3136; neighbours 1 P at 1.55 Å, 2 Ni at 2.02 Å
O ×2 at 0.5817 0.7087 0.2553; neighbours 1 P at 1.52 Å, 1 Ni at 1.84 Å
O ×2 at 0.0767 0.3957 0.5778; neighbours 1 P at 1.57 Å, 2 Ni at 1.88–1.99 Å
O ×2 at 0.8065 0.7064 0.0750; neighbours 2 P at 1.57–1.63 Å
O ×2 at 0.8672 0.5984 0.5718; neighbours 1 P at 1.47 Å, 1 Ni at 2.08 Å
O ×2 at 0.7095 0.5885 0.7556; neighbours 1 P at 1.52 Å, 1 Ni at 1.84 Å
Volume 297.4 Å³ per formula unit, formation energy -1.917 eV/atom

---

### Ni7P6O24
Space group P-1 (No. 2), 37 atoms in the conventional cell
Cell: a = 6.441 Å, b = 8.584 Å, c = 8.605 Å, α = 107.39 °, β = 99.51 °, γ = 99.51 °
Ni ×2 at 0.1901 0.0018 0.6404; neighbours 6 O at 1.97–2.12 Å
Ni ×1 at 0.0000 0.0000 0.0000; neighbours 6 O at 1.87 Å
Ni ×2 at 0.1901 0.6412 0.0019; neighbours 6 O at 1.98–2.12 Å
Ni ×2 at 0.9996 0.6788 0.3192; neighbours 6 O at 1.99–2.29 Å
P ×2 at 0.7042 0.7231 0.0840; neighbours 4 O at 1.48–1.60 Å
P ×2 at 0.2960 0.9166 0.2777; neighbours 4 O at 1.48–1.60 Å
P ×2 at 0.0589 0.3217 0.3221; neighbours 4 O at 1.52–1.56 Å
O ×2 at 0.9360 0.2470 0.4309; neighbours 1 P at 1.53 Å, 2 Ni at 2.00–2.02 Å
O ×2 at 0.4882 0.6579 0.9678; neighbours 1 P at 1.48 Å, 1 Ni at 1.98 Å
O ×2 at 0.1293 0.3864 0.9596; neighbours 1 P at 1.56 Å, 3 Ni at 2.06–2.27 Å
O ×2 at 0.1994 0.0860 0.8942; neighbours 1 P at 1.60 Å, 2 Ni at 1.87–2.07 Å
O ×2 at 0.9387 0.4299 0.2457; neighbours 1 P at 1.53 Å, 2 Ni at 1.99–2.02 Å
O ×2 at 0.2853 0.2556 0.7282; neighbours 1 P at 1.56 Å, 2 Ni at 2.02 Å
O ×2 at 0.5125 0.0326 0.3425; neighbours 1 P at 1.48 Å, 1 Ni at 1.97 Å
O ×2 at 0.1297 0.9611 0.3871; neighbours 1 P at 1.56 Å, 3 Ni at 2.06–2.29 Å
O ×2 at 0.2851 0.7284 0.2566; neighbours 1 P at 1.56 Å, 2 Ni at 2.02–2.04 Å
O ×2 at 0.7334 0.5648 0.5473; neighbours 1 P at 1.56 Å
O ×2 at 0.1248 0.1897 0.1897; neighbours 1 P at 1.52 Å, 1 Ni at 1.87 Å
O ×2 at 0.8003 0.1050 0.9126; neighbours 1 P at 1.60 Å, 2 Ni at 1.87–2.07 Å
Volume 436.0 Å³ per formula unit, formation energy -1.794 eV/atom

---

### NiP5O14
Space group P2_1/c (No. 14), 80 atoms in the conventional cell
Cell: a = 9.609 Å, b = 8.107 Å, c = 14.986 Å, β = 121.76 °
Ni ×4 at 0.1962 0.7027 0.4975; neighbours 6 O at 2.01–2.09 Å
P ×4 at 0.6898 0.4258 0.6586; neighbours 4 O at 1.46–1.64 Å
P ×4 at 0.5873 0.7697 0.6614; neighbours 4 O at 1.45–1.60 Å
P ×4 at 0.1520 0.4382 0.6449; neighbours 4 O at 1.47–1.62 Å
P ×4 at 0.0600 0.7774 0.6485; neighbours 4 O at 1.46–1.59 Å
P ×4 at 0.7292 0.9032 0.5411; neighbours 4 O at 1.47–1.57 Å
O ×4 at 0.1781 0.4872 0.5603; neighbours 1 P at 1.47 Å, 1 Ni at 2.04 Å
O ×4 at 0.1114 0.5993 0.6915; neighbours 2 P at 1.55–1.62 Å
O ×4 at 0.0979 0.8306 0.5706; neighbours 1 P at 1.46 Å, 1 Ni at 2.06 Å
O ×4 at 0.9670 0.6904 0.3703; neighbours 1 P at 1.47 Å, 1 Ni at 2.02 Å
O ×4 at 0.6980 0.6173 0.6962; neighbours 2 P at 1.53–1.64 Å
O ×4 at 0.8689 0.7740 0.6048; neighbours 2 P at 1.57–1.59 Å
O ×4 at 0.4165 0.7470 0.6268; neighbours 1 P at 1.45 Å, 1 Ni at 2.01 Å
O ×4 at 0.3051 0.5688 0.4382; neighbours 1 P at 1.48 Å, 1 Ni at 2.01 Å
O ×4 at 0.8777 0.3861 0.7533; neighbours 2 P at 1.54–1.64 Å
O ×4 at 0.6740 0.8947 0.7525; neighbours 2 P at 1.55–1.60 Å
O ×4 at 0.5726 0.3302 0.6709; neighbours 1 P at 1.46 Å
O ×4 at 0.2151 0.9248 0.4338; neighbours 1 P at 1.47 Å, 1 Ni at 2.09 Å
O ×4 at 0.5991 0.8503 0.5679; neighbours 2 P at 1.56–1.60 Å
O ×4 at 0.6492 0.8843 0.4212; neighbours 1 P at 1.55 Å
Volume 248.2 Å³ per formula unit, formation energy -2.109 eV/atom